Crystal structures (calculated, ±0.05 eV per atom)

Sc3TaSiS5O24
Space group P1 (No. 1), 102 atoms in the conventional cell
Cell: a = 8.655 Å, b = 8.657 Å, c = 22.679 Å, α = 90.26 °, β = 90.01 °, γ = 119.94 °
Sc: neighbours 6 O at 1.87–2.23 Å
Ta: neighbours 6 O at 1.79–2.11 Å
Si: neighbours 4 O at 1.56–1.73 Å
S: neighbours 4 O at 1.43–1.53 Å
O: neighbours 0 to 1 Si at 1.56–1.73 Å, 0 to 1 Sc at 1.87–2.23 Å, 0 to 1 S at 1.43–1.53 Å, 0 to 1 Ta at 1.79–2.11 Å
Volume 490.8 Å³ per formula unit, formation energy -81.96 eV per formula unit

ZrNiSi
Space group Pnma (No. 62), 12 atoms in the conventional cell
Cell: a = 6.455 Å, b = 3.790 Å, c = 7.271 Å
Zr ×4 at 0.5173 0.2500 0.1856; neighbours 6 Si at 2.71–3.49 Å, 6 Ni at 2.83–3.05 Å, 6 Zr at 3.31–3.79 Å
Si ×4 at 0.2728 0.2500 0.6142; neighbours 4 Ni at 2.35–2.51 Å, 6 Zr at 2.71–3.49 Å
Ni ×4 at 0.6407 0.2500 0.5615; neighbours 4 Si at 2.35–2.51 Å, 2 Ni at 2.77 Å, 6 Zr at 2.83–3.05 Å
Volume 44.5 Å³ per formula unit, formation energy -2.85 eV per formula unit

Sr8Rh3RuO16
Space group I-4 (No. 82), 56 atoms in the conventional cell
Cell: a = 5.423 Å, c = 25.684 Å
Sr ×4 at 0.0000 0.5000 0.4266; neighbours 9 O at 2.44–2.96 Å
Sr ×4 at 0.5000 0.0000 0.4260; neighbours 9 O at 2.45–2.98 Å
Sr ×4 at 0.0000 0.0000 0.3247; neighbours 9 O at 2.45–2.95 Å
Sr ×4 at 0.5000 0.5000 0.3247; neighbours 9 O at 2.45–2.95 Å
Ru ×2 at 0.0000 0.5000 0.2500; neighbours 6 O at 1.91–2.02 Å
Rh ×2 at 0.5000 0.0000 0.2500; neighbours 6 O at 1.98–2.07 Å
Rh ×2 at 0.0000 0.0000 0.5000; neighbours 6 O at 1.95–2.06 Å
Rh ×2 at 0.0000 0.0000 0.0000; neighbours 6 O at 1.95–2.06 Å
O ×4 at 0.0000 0.5000 0.3287; neighbours 1 Ru at 2.02 Å, 5 Sr at 2.52–2.71 Å
O ×4 at 0.5000 0.0000 0.3307; neighbours 1 Rh at 2.07 Å, 5 Sr at 2.45–2.72 Å
O ×4 at 0.0000 0.0000 0.4199; neighbours 1 Rh at 2.06 Å, 5 Sr at 2.45–2.72 Å
O ×4 at 0.5000 0.5000 0.4199; neighbours 1 Rh at 2.06 Å, 5 Sr at 2.45–2.72 Å
O ×8 at 0.7016 0.7984 0.5000; neighbours 2 Rh at 1.95 Å, 4 Sr at 2.44–2.98 Å
O ×8 at 0.7122 0.2970 0.2500; neighbours 1 Ru at 1.91 Å, 1 Rh at 1.98 Å, 4 Sr at 2.49–2.95 Å
Volume 377.7 Å³ per formula unit, formation energy -63.32 eV per formula unit

CaTb2O4
Space group Cmcm (No. 63), 28 atoms in the conventional cell
Cell: a = 3.315 Å, b = 11.072 Å, c = 10.870 Å
Ca ×4 at 0.0000 0.1131 0.7500; neighbours 8 O at 2.30–2.99 Å
Tb ×8 at 0.0000 0.3681 0.9253; neighbours 6 O at 2.21–2.35 Å
O ×4 at 0.0000 0.0000 0.5000; neighbours 4 Tb at 2.35 Å, 2 Ca at 2.99 Å
O ×8 at 0.0000 0.2683 0.1139; neighbours 3 Tb at 2.28–2.33 Å, 2 Ca at 2.58 Å
O ×4 at 0.0000 0.4690 0.7500; neighbours 2 Tb at 2.21 Å, 2 Ca at 2.30 Å
Volume 99.8 Å³ per formula unit, formation energy -25.30 eV per formula unit

LiFeP3O9
Space group P1 (No. 1), 14 atoms in the conventional cell
Cell: a = 6.284 Å, b = 6.290 Å, c = 6.296 Å, α = 107.40 °, β = 107.63 °, γ = 107.33 °
Li ×1 at 0.6419 0.6420 0.6416; neighbours 3 O at 1.96 Å
Fe ×1 at 0.0144 0.0132 0.0142; neighbours 6 O at 2.05–2.16 Å
P ×1 at 0.5134 0.0876 0.9549; neighbours 4 O at 1.48–1.60 Å
P ×1 at 0.9559 0.5131 0.0881; neighbours 4 O at 1.48–1.60 Å
P ×1 at 0.0864 0.9553 0.5128; neighbours 4 O at 1.48–1.60 Å
O ×1 at 0.3602 0.1208 0.7218; neighbours 2 P at 1.59–1.60 Å
O ×1 at 0.8709 0.6230 0.9186; neighbours 1 P at 1.49 Å, 1 Li at 1.96 Å, 1 Fe at 2.16 Å
O ×1 at 0.0316 0.0892 0.3617; neighbours 1 P at 1.48 Å, 1 Fe at 2.06 Å
O ×1 at 0.3629 0.0328 0.0887; neighbours 1 P at 1.48 Å, 1 Fe at 2.05 Å
O ×1 at 0.6244 0.9193 0.8703; neighbours 1 P at 1.49 Å, 1 Li at 1.96 Å, 1 Fe at 2.16 Å
O ×1 at 0.7222 0.3606 0.1203; neighbours 2 P at 1.59–1.60 Å
O ×1 at 0.9183 0.8712 0.6236; neighbours 1 P at 1.49 Å, 1 Li at 1.96 Å, 1 Fe at 2.16 Å
O ×1 at 0.0915 0.3635 0.0361; neighbours 1 P at 1.48 Å, 1 Fe at 2.06 Å
O ×1 at 0.1200 0.7224 0.3613; neighbours 2 P at 1.59–1.60 Å
Volume 204.6 Å³ per formula unit, formation energy -32.86 eV per formula unit

Li5Co3Ni2O10
Space group P1 (No. 1), 20 atoms in the conventional cell
Cell: a = 5.484 Å, b = 6.061 Å, c = 6.166 Å, α = 98.72 °, β = 101.38 °, γ = 96.38 °
Li ×1 at 0.2307 0.1031 0.6249; neighbours 4 O at 1.92–2.33 Å
Li ×1 at 0.1679 0.7029 0.2242; neighbours 4 O at 1.99–2.22 Å
Li ×1 at 0.5590 0.5164 0.5611; neighbours 5 O at 1.88–2.02 Å
Li ×1 at 0.8788 0.3069 0.8385; neighbours 4 O at 1.98–2.07 Å
Li ×1 at 0.7791 0.9065 0.3775; neighbours 5 O at 1.92–2.48 Å
Co ×1 at 0.4856 0.4945 0.9948; neighbours 6 O at 2.02–2.18 Å
Co ×1 at 0.3367 0.1048 0.1307; neighbours 5 O at 1.97–2.16 Å
Co ×1 at 0.6793 0.9127 0.8929; neighbours 4 O at 1.85–1.87 Å
Ni ×1 at 0.9559 0.2792 0.2711; neighbours 4 O at 1.87–1.89 Å
Ni ×1 at 0.0359 0.7168 0.7187; neighbours 4 O at 1.85–1.86 Å
O ×1 at 0.1708 0.3824 0.0958; neighbours 1 Ni at 1.87 Å, 2 Li at 1.98 Å, 2 Co at 2.02 Å
O ×1 at 0.5038 0.8290 0.1051; neighbours 3 Co at 1.87–2.02 Å, 2 Li at 1.98–2.22 Å
O ×1 at 0.6605 0.2768 0.3842; neighbours 1 O at 1.50 Å, 2 Li at 1.88–2.40 Å, 1 Ni at 1.89 Å, 1 Co at 2.16 Å
O ×1 at 0.8983 0.9824 0.7109; neighbours 1 Ni at 1.86 Å, 1 Co at 1.86 Å, 3 Li at 1.99–2.08 Å
O ×1 at 0.7304 0.4884 0.2990; neighbours 1 O at 1.50 Å, 1 Ni at 1.88 Å, 2 Li at 2.02–2.48 Å, 1 Co at 2.09 Å
O ×1 at 0.2353 0.4918 0.6710; neighbours 1 O at 1.50 Å, 1 Ni at 1.86 Å, 2 Li at 2.02–2.33 Å, 1 Co at 2.18 Å
O ×1 at 0.0925 0.0144 0.3077; neighbours 1 Ni at 1.87 Å, 3 Li at 1.92–1.99 Å, 1 Co at 1.97 Å
O ×1 at 0.2918 0.6932 0.5655; neighbours 1 O at 1.50 Å, 1 Ni at 1.85 Å, 2 Li at 1.91–2.09 Å
O ×1 at 0.5308 0.1703 0.8735; neighbours 3 Co at 1.85–2.14 Å, 2 Li at 1.97–2.06 Å
O ×1 at 0.7768 0.6274 0.8529; neighbours 1 Ni at 1.85 Å, 2 Co at 1.86–2.11 Å, 2 Li at 1.93–2.07 Å
Volume 196.5 Å³ per formula unit, formation energy -25.63 eV per formula unit

Y2Ni12P7
Space group P-6 (No. 174), 21 atoms in the conventional cell
Cell: a = 9.035 Å, c = 3.651 Å
Y ×1 at 0.3333 0.6667 0.5000; neighbours 6 P at 2.86 Å, 12 Ni at 3.00–3.20 Å, 2 Y at 3.65 Å
Y ×1 at 0.0000 0.0000 0.0000; neighbours 6 P at 2.85 Å, 12 Ni at 2.94–3.54 Å, 2 Y at 3.65 Å
Ni ×3 at 0.7267 0.9598 0.5000; neighbours 4 P at 2.24–2.32 Å, 5 Ni at 2.49–2.82 Å, 3 Y at 2.94–3.20 Å
Ni ×3 at 0.9409 0.4552 0.5000; neighbours 4 P at 2.15–2.30 Å, 7 Ni at 2.49–2.69 Å, 1 Y at 3.07 Å
Ni ×3 at 0.0981 0.3827 0.0000; neighbours 4 P at 2.25–2.33 Å, 5 Ni at 2.59–2.65 Å, 3 Y at 3.00–3.11 Å
Ni ×3 at 0.7610 0.2128 0.0000; neighbours 5 P at 2.30–2.54 Å, 9 Ni at 2.64–2.92 Å, 1 Y at 3.54 Å
P ×3 at 0.9604 0.2195 0.5000; neighbours 7 Ni at 2.22–2.54 Å, 2 Y at 2.85 Å
P ×3 at 0.0722 0.6270 0.0000; neighbours 7 Ni at 2.25–2.33 Å, 2 Y at 2.86 Å
P ×1 at 0.6667 0.3333 0.5000; neighbours 9 Ni at 2.15–2.48 Å
Volume 258.1 Å³ per formula unit, formation energy -17.49 eV per formula unit

Na3GaSn3P6O24
Space group P1 (No. 1), 111 atoms in the conventional cell
Cell: a = 8.589 Å, b = 8.591 Å, c = 21.938 Å, α = 90.02 °, β = 90.15 °, γ = 119.91 °
Na: neighbours 6 to 8 O at 2.28–2.75 Å
Ga: neighbours 6 O at 1.89–2.06 Å
Sn: neighbours 6 O at 1.97–2.05 Å
P: neighbours 4 O at 1.50–1.56 Å
O: neighbours 1 P at 1.50–1.56 Å, 0 to 1 Ga at 1.89–2.06 Å, 0 to 2 Na at 2.28–2.75 Å, 0 to 1 Sn at 1.97–2.05 Å
Volume 467.7 Å³ per formula unit, formation energy -89.61 eV per formula unit

* * *

Crystal structure (±3 kJ/mol per atom)

Na2CdCl4O3
Space group C2/m (No. 12), 40 atoms in the conventional cell
Cell: a = 13.969 Å, b = 7.507 Å, c = 8.786 Å, β = 119.81 °
Na ×4 at 0.3678 0.5000 0.5141; neighbours 3 O at 2.73–2.99 Å, 4 Cl at 2.76–3.14 Å
Na ×4 at 0.2500 0.2500 0.0000; neighbours 6 Cl at 2.65–2.85 Å
Cd ×2 at 0.0000 0.0000 0.0000; neighbours 6 Cl at 2.58–2.78 Å
Cd ×2 at 0.5000 0.0000 0.0000; neighbours 6 Cl at 2.47–2.71 Å
Cl ×4 at 0.4132 0.5000 0.2249; neighbours 4 Na at 2.76–2.91 Å, 1 Cd at 2.78 Å
Cl ×8 at 0.1401 0.7626 0.1984; neighbours 2 Cd at 2.58–2.71 Å, 2 Na at 2.84–3.14 Å
Cl ×4 at 0.4006 0.0000 0.1673; neighbours 1 Cd at 2.47 Å, 2 Na at 2.65 Å
O ×4 at 0.1539 0.5000 0.5137; neighbours 2 O at 1.27 Å, 1 Na at 2.99 Å
O ×8 at 0.3940 0.1433 0.4864; neighbours 1 O at 1.27 Å, 1 Na at 2.73 Å
Volume 199.9 Å³ per formula unit, formation energy -1038 kJ/mol